# Relaxed crystal structure (computed, machine-learned potential, ±0.03 eV/atom)

### RbFeO2
Space group Cmcm (No. 63), 16 atoms in the conventional cell
Cell: a = 4.716 Å, b = 12.116 Å, c = 5.412 Å
Rb ×4 at 0.5000 0.8040 0.2500
Fe ×4 at 0.5000 0.5028 0.2500
O ×8 at 0.5000 0.6024 0.9961
Volume 77.3 Å³ per formula unit, formation energy -1.619 eV/atom

* * *

# Relaxed crystal structures (±1.2 kcal/mol per atom)

### Pd3N16O16
Space group P1 (No. 1), 35 atoms in the conventional cell
Cell: a = 6.067 Å, b = 7.265 Å, c = 12.518 Å, α = 79.73 °, β = 83.35 °, γ = 85.68 °
Pd ×1 at 0.2283 0.6894 0.8503; neighbours 3 N at 1.91–2.06 Å, 3 O at 2.15–2.43 Å
Pd ×1 at 0.0817 0.2617 0.4991; neighbours 3 N at 1.91–2.05 Å, 1 O at 2.01 Å
Pd ×1 at 0.1122 0.7598 0.4885; neighbours 2 N at 1.78 Å
N ×1 at 0.6493 0.0996 0.3433; neighbours 2 O at 1.19 Å
N ×1 at 0.8791 0.6047 0.7502; neighbours 2 O at 1.25–1.27 Å
N ×1 at 0.3835 0.8697 0.9051; neighbours 1 Pd at 1.93 Å
N ×1 at 0.0995 0.2050 0.0058; neighbours 1 N at 1.10 Å
N ×1 at 0.9637 0.1225 0.0512; neighbours 1 N at 1.10 Å
N ×1 at 0.0654 0.6468 0.9916; neighbours 1 Pd at 1.91 Å
N ×1 at 0.1311 0.0029 0.4875; neighbours 2 Pd at 1.78–1.91 Å
N ×1 at 0.4897 0.6147 0.4825; neighbours 1 O at 1.11 Å
N ×1 at 0.9220 0.1855 0.6529; neighbours 1 N at 1.12 Å, 1 Pd at 2.05 Å
N ×1 at 0.0422 0.5221 0.5100; neighbours 2 Pd at 1.78–1.92 Å
N ×1 at 0.8446 0.1645 0.7397; neighbours 1 N at 1.12 Å, 1 O at 1.17 Å
N ×1 at 0.2566 0.7603 0.3090; neighbours 1 O at 1.11 Å
N ×1 at 0.2404 0.3049 0.2655; neighbours 3 O at 1.22–1.33 Å
N ×1 at 0.4837 0.8805 0.6397; neighbours 3 O at 1.22–1.29 Å
N ×1 at 0.4684 0.4828 0.8959; neighbours 1 O at 1.13 Å, 1 Pd at 2.06 Å
N ×1 at 0.7222 0.6174 0.1657; neighbours 2 O at 1.19 Å
O ×1 at 0.7343 0.9529 0.3251; neighbours 1 N at 1.20 Å
O ×1 at 0.6953 0.2120 0.3948; neighbours 1 N at 1.19 Å
O ×1 at 0.8891 0.7705 0.7619; neighbours 1 N at 1.25 Å, 1 Pd at 2.43 Å
O ×1 at 0.0359 0.4962 0.7884; neighbours 1 N at 1.27 Å, 1 Pd at 2.19 Å
O ×1 at 0.2460 0.3741 0.3567; neighbours 1 N at 1.33 Å, 1 Pd at 2.01 Å
O ×1 at 0.6044 0.8724 0.5527; neighbours 1 N at 1.25 Å
O ×1 at 0.5319 0.4896 0.5425; neighbours 1 N at 1.11 Å
O ×1 at 0.8005 0.5610 0.2501; neighbours 1 N at 1.20 Å
O ×1 at 0.1420 0.1633 0.2691; neighbours 1 N at 1.22 Å
O ×1 at 0.3388 0.3930 0.1845; neighbours 1 N at 1.22 Å
O ×1 at 0.4417 0.0264 0.6759; neighbours 1 N at 1.22 Å
O ×1 at 0.3977 0.7272 0.6881; neighbours 1 N at 1.29 Å, 1 Pd at 2.15 Å
O ×1 at 0.5560 0.4762 0.9718; neighbours 1 N at 1.13 Å
O ×1 at 0.7627 0.1399 0.8297; neighbours 1 N at 1.17 Å
O ×1 at 0.1458 0.7952 0.2424; neighbours 1 N at 1.11 Å
O ×1 at 0.6147 0.7553 0.1329; neighbours 1 N at 1.19 Å
Volume 538.5 Å³ per formula unit, formation energy 377 kcal/mol

---

### KSm2I5
Space group P2_1/c (No. 14), 32 atoms in the conventional cell
Cell: a = 9.832 Å, b = 8.838 Å, c = 14.189 Å, β = 90.03 °
K ×4 at 0.9939 0.5439 0.8290; neighbours 8 I at 3.51–3.97 Å
Sm ×4 at 0.4972 0.5256 0.8205; neighbours 8 I at 3.36–3.49 Å
Sm ×4 at 0.2490 0.5764 0.5051; neighbours 7 I at 3.21–3.40 Å
I ×4 at 0.9594 0.6719 0.5915; neighbours 2 Sm at 3.21–3.30 Å, 2 K at 3.51–3.57 Å
I ×4 at 0.2783 0.3316 0.6810; neighbours 3 Sm at 3.32–3.49 Å, 2 K at 3.69–3.97 Å
I ×4 at 0.2656 0.8072 0.7816; neighbours 3 Sm at 3.34–3.42 Å, 2 K at 3.61–3.65 Å
I ×4 at 0.2777 0.9593 0.5023; neighbours 3 Sm at 3.37–3.40 Å, 2 K at 3.66–3.72 Å
I ×4 at 0.4578 0.1626 0.9008; neighbours 4 Sm at 3.27–3.43 Å
Volume 308.3 Å³ per formula unit, formation energy -337 kcal/mol

---

### Mg14ZnC
Space group P1 (No. 1), 16 atoms in the conventional cell
Cell: a = 6.253 Å, b = 6.258 Å, c = 10.415 Å, α = 98.42 °, β = 90.59 °, γ = 119.96 °
Mg ×1 at 0.8279 0.1626 0.8804; neighbours 10 Mg at 3.04–3.24 Å, 2 Zn at 3.11–3.15 Å
Mg ×1 at 0.9312 0.3376 0.3860; neighbours 1 C at 2.17 Å, 10 Mg at 3.06–3.36 Å
Mg ×1 at 0.3366 0.6738 0.8913; neighbours 10 Mg at 3.09–3.32 Å, 2 Zn at 3.12 Å
Mg ×1 at 0.4267 0.3287 0.3775; neighbours 1 C at 2.17 Å, 10 Mg at 3.08–3.32 Å
Mg ×1 at 0.8282 0.6704 0.8760; neighbours 10 Mg at 3.07–3.29 Å, 2 Zn at 3.10–3.16 Å
Mg ×1 at 0.9323 0.8349 0.3792; neighbours 1 C at 2.17 Å, 10 Mg at 3.06–3.27 Å
Mg ×1 at 0.1349 0.2555 0.6460; neighbours 1 Zn at 2.97 Å, 11 Mg at 3.06–3.32 Å
Mg ×1 at 0.2050 0.4177 0.1382; neighbours 1 C at 2.20 Å, 10 Mg at 3.06–3.20 Å, 1 Zn at 3.19 Å
Mg ×1 at 0.6234 0.2510 0.6334; neighbours 10 Mg at 3.07–3.19 Å, 1 Zn at 3.16 Å
Mg ×1 at 0.6971 0.4117 0.1151; neighbours 1 Zn at 2.97 Å, 11 Mg at 3.04–3.36 Å
Mg ×1 at 0.1291 0.7578 0.6368; neighbours 1 Zn at 3.08 Å, 10 Mg at 3.08–3.18 Å
Mg ×1 at 0.2019 0.9256 0.1295; neighbours 1 C at 2.20 Å, 10 Mg at 3.06–3.20 Å, 1 Zn at 3.08 Å
Mg ×1 at 0.6221 0.7520 0.6203; neighbours 11 Mg at 3.10–3.32 Å
Mg ×1 at 0.7085 0.9247 0.1445; neighbours 1 C at 2.20 Å, 11 Mg at 3.06–3.29 Å
Zn ×1 at 0.3263 0.1654 0.8825; neighbours 12 Mg at 2.97–3.19 Å
C ×1 at 0.0690 0.1306 0.2632; neighbours 6 Mg at 2.17–2.20 Å
Volume 347.6 Å³ per formula unit, formation energy 37 kcal/mol

---

### EuAg2Si2
Space group I4/mmm (No. 139), 10 atoms in the conventional cell
Cell: a = 4.286 Å, c = 10.483 Å
Eu ×2 at 0.5000 0.5000 0.5000; neighbours 8 Si at 3.24 Å, 8 Ag at 3.39 Å, 4 Eu at 4.29 Å
Si ×4 at 0.0000 0.0000 0.6101; neighbours 1 Si at 2.31 Å, 4 Ag at 2.60 Å, 4 Eu at 3.24 Å
Ag ×4 at 0.5000 0.0000 0.7500; neighbours 4 Si at 2.60 Å, 4 Ag at 3.03 Å, 4 Eu at 3.39 Å
Volume 96.3 Å³ per formula unit, formation energy -35 kcal/mol
Same arrangement of atoms: YbCu2Ge2, YCu2Ge2, CeZn2Al2, PuRh2Si2